Relaxed crystal structures (computed, machine-learned potential, ±5 kJ/mol per atom)

Na3Mg3GaS6O24
Space group P1 (No. 1), 111 atoms in the conventional cell
Cell: a = 8.533 Å, b = 8.542 Å, c = 21.593 Å, α = 89.75 °, β = 89.84 °, γ = 60.12 °
Na: neighbours 6 to 8 O at 2.28–2.91 Å
Mg: neighbours 6 O at 1.92–2.18 Å
Ga: neighbours 6 O at 1.92–2.00 Å
S: neighbours 4 O at 1.44–1.49 Å
O: neighbours 1 S at 1.44–1.49 Å, 0 to 1 Mg at 1.92–2.18 Å, 0 to 3 Na at 2.28–2.91 Å, 0 to 1 Ga at 1.92–2.00 Å
Volume 454.9 Å³ per formula unit, formation energy -7478 kJ/mol

CIClF4
Space group Cmce (No. 64), 56 atoms in the conventional cell
Cell: a = 6.749 Å, b = 7.301 Å, c = 19.853 Å
C ×8 at 0.0000 0.2137 0.9219; neighbours 3 F at 1.31 Å, 1 I at 2.20 Å
I ×8 at 0.0000 0.8471 0.1867; neighbours 1 F at 2.02 Å, 1 C at 2.20 Å, 1 Cl at 2.43 Å
Cl ×8 at 0.0000 0.3369 0.6481; neighbours 1 I at 2.43 Å
F ×8 at 0.0000 0.1090 0.4314; neighbours 1 C at 1.31 Å
F ×16 at 0.8409 0.1405 0.9491; neighbours 1 C at 1.32 Å
F ×8 at 0.0000 0.5713 0.1970; neighbours 1 I at 2.02 Å
Volume 122.3 Å³ per formula unit, formation energy -818 kJ/mol

GaNCl4
Space group Pnma (No. 62), 24 atoms in the conventional cell
Cell: a = 11.654 Å, b = 5.283 Å, c = 10.297 Å
Ga ×4 at 0.0742 0.2500 0.1683; neighbours 4 Cl at 2.10–2.28 Å
N ×4 at 0.6809 0.2500 0.7415
Cl ×8 at 0.0653 0.9934 0.3462; neighbours 1 Ga at 2.28 Å
Cl ×4 at 0.2391 0.2500 0.0852; neighbours 1 Ga at 2.10 Å
Cl ×4 at 0.9161 0.2500 0.0668; neighbours 1 Ga at 2.12 Å
Volume 158.5 Å³ per formula unit, formation energy 28 kJ/mol

Li3RuH24Cl6O12
Space group C2/c (No. 15), 184 atoms in the conventional cell
Cell: a = 16.904 Å, b = 9.741 Å, c = 12.371 Å, β = 117.32 °
Li ×8 at 0.0864 0.7502 0.5097; neighbours 6 O at 2.14–2.15 Å
Li ×4 at 0.0000 0.7502 0.2500; neighbours 6 O at 2.12 Å
H ×8 at 0.4734 0.2457 0.6065; neighbours 1 O at 0.97 Å
H ×8 at 0.1941 0.5339 0.6083; neighbours 1 O at 0.97 Å
H ×8 at 0.1893 0.9713 0.6059; neighbours 1 O at 0.97 Å
H ×8 at 0.5653 0.2007 0.7042; neighbours 1 O at 0.97 Å
H ×8 at 0.2207 0.6471 0.7047; neighbours 1 O at 0.97 Å
H ×8 at 0.1714 0.9042 0.7044; neighbours 1 O at 0.97 Å
H ×8 at 0.1591 0.6668 0.3871; neighbours 1 O at 0.97 Å
H ×8 at 0.0301 0.9626 0.3860; neighbours 1 O at 0.97 Å
H ×8 at 0.9465 0.6217 0.3855; neighbours 1 O at 0.97 Å
H ×8 at 0.1844 0.8157 0.3790; neighbours 1 O at 0.97 Å
H ×8 at 0.9391 0.9304 0.3780; neighbours 1 O at 0.97 Å
H ×8 at 0.0044 0.5049 0.3785; neighbours 1 O at 0.97 Å
Ru ×4 at 0.2500 0.2500 0.5000; neighbours 6 Cl at 2.36 Å
Cl ×8 at 0.1793 0.4391 0.3731; neighbours 1 Ru at 2.36 Å
Cl ×8 at 0.1271 0.1133 0.3727; neighbours 1 Ru at 2.36 Å
Cl ×8 at 0.3158 0.1976 0.3725; neighbours 1 Ru at 2.36 Å
O ×8 at 0.5243 0.1899 0.6188; neighbours 2 H at 0.97 Å, 1 Li at 2.14 Å
O ×8 at 0.2027 0.6323 0.6192; neighbours 2 H at 0.97 Å, 1 Li at 2.14 Å
O ×8 at 0.1426 0.9287 0.6191; neighbours 2 H at 0.97 Å, 1 Li at 2.14 Å
O ×8 at 0.1367 0.7597 0.3785; neighbours 2 H at 0.97 Å, 2 Li at 2.12–2.15 Å
O ×8 at 0.9907 0.8869 0.3779; neighbours 2 H at 0.97 Å, 2 Li at 2.13–2.15 Å
O ×8 at 0.0001 0.6043 0.3778; neighbours 2 H at 0.97 Å, 2 Li at 2.13–2.15 Å
Volume 452.5 Å³ per formula unit, formation energy -5439 kJ/mol

Relaxed crystal structure (±0.05 eV per atom)

Nd2NiIn3
Space group Pmm2 (No. 25), 6 atoms in the conventional cell
Cell: a = 3.706 Å, b = 4.717 Å, c = 8.198 Å
Nd ×1 at 0.0000 0.5000 0.0277
Nd ×1 at 0.0000 0.0000 0.4846
In ×1 at 0.5000 0.0000 0.8349
In ×1 at 0.5000 0.0000 0.1791
In ×1 at 0.5000 0.5000 0.6478
Ni ×1 at 0.5000 0.5000 0.3258
Volume 143.3 Å³ per formula unit, formation energy -3.46 eV per formula unit